## Crystal structures (computed, ±0.03 eV/atom)

ZnCr2O6
Space group P1 (No. 1), 9 atoms in the conventional cell
Cell: a = 4.788 Å, b = 4.960 Å, c = 5.162 Å, α = 114.83 °, β = 114.16 °, γ = 91.86 °
Zn ×1; neighbours 5 O at 1.95–2.20 Å
Cr ×1; neighbours 5 O at 1.57–2.01 Å
Cr ×1; neighbours 5 O at 1.60–1.93 Å
O ×1; neighbours 1 Cr at 1.60 Å, 1 Zn at 2.20 Å
O ×1; neighbours 2 Cr at 1.83–1.87 Å, 1 Zn at 1.96 Å
O ×1; neighbours 1 Cr at 1.57 Å
O ×1; neighbours 2 Cr at 1.83–1.85 Å, 1 Zn at 2.04 Å
O ×1; neighbours 2 Cr at 1.86–2.01 Å, 1 Zn at 1.95 Å
O ×1; neighbours 2 Cr at 1.83–1.93 Å, 1 Zn at 2.12 Å
Volume 98.4 Å³ per formula unit, formation energy -1.599 eV/atom

---

ZnCr2O4
Space group Cm (No. 8), 84 atoms in the conventional cell
Cell: a = 10.081 Å, b = 5.913 Å, c = 14.599 Å, β = 94.69 °
Zn ×2; neighbours 4 O at 1.94–2.01 Å
Zn ×2; neighbours 6 O at 2.08–2.10 Å
Zn ×2; neighbours 6 O at 2.06–2.11 Å
Zn ×2; neighbours 6 O at 2.06–2.10 Å
Zn ×2; neighbours 6 O at 2.07–2.10 Å
Zn ×2; neighbours 6 O at 2.00–2.13 Å
Cr ×4; neighbours 6 O at 1.95–2.01 Å
Cr ×2; neighbours 4 O at 1.86–1.96 Å
Cr ×2; neighbours 6 O at 1.94–2.03 Å
Cr ×4; neighbours 6 O at 1.99 Å
Cr ×2; neighbours 4 O at 1.86–1.96 Å
Cr ×4; neighbours 6 O at 1.97–2.00 Å
Cr ×2; neighbours 4 O at 1.85–1.96 Å
Cr ×2; neighbours 4 O at 1.86–1.96 Å
Cr ×2; neighbours 4 O at 1.88–1.99 Å
O ×4; neighbours 2 Zn at 1.94–2.06 Å, 2 Cr at 1.94 Å
O ×2; neighbours 3 Cr at 1.93–1.99 Å, 1 Zn at 2.11 Å
O ×2; neighbours 3 Cr at 1.97–2.00 Å, 1 Zn at 2.01 Å
O ×4; neighbours 2 Cr at 1.86–1.99 Å, 2 Zn at 2.09 Å
O ×2; neighbours 3 Cr at 1.95–2.00 Å, 1 Zn at 2.08 Å
O ×2; neighbours 3 Cr at 1.94–1.99 Å, 1 Zn at 2.08 Å
O ×4; neighbours 2 Cr at 1.85–2.01 Å, 2 Zn at 2.07–2.10 Å
O ×2; neighbours 3 Cr at 1.89–1.99 Å, 1 Zn at 2.10 Å
O ×2; neighbours 3 Cr at 1.96–1.99 Å, 1 Zn at 2.08 Å
O ×4; neighbours 2 Cr at 1.86–2.00 Å, 2 Zn at 2.10 Å
O ×2; neighbours 3 Cr at 1.96–2.00 Å, 1 Zn at 2.06 Å
O ×4; neighbours 2 Cr at 1.86–2.00 Å, 2 Zn at 2.10 Å
O ×2; neighbours 2 Cr at 1.97 Å, 2 Zn at 1.98–2.00 Å
O ×2; neighbours 3 Cr at 1.96–1.99 Å, 1 Zn at 2.07 Å
O ×2; neighbours 3 Cr at 1.96–1.99 Å, 1 Zn at 2.07 Å
O ×2; neighbours 4 Cr at 1.99–2.03 Å
O ×4; neighbours 3 Cr at 1.88–2.01 Å, 1 Zn at 2.13 Å
O ×2; neighbours 3 Cr at 1.96–2.00 Å, 1 Zn at 2.05 Å
Volume 72.3 Å³ per formula unit, formation energy -2.041 eV/atom

---

ZnCr2O5
Space group P-1 (No. 2), 16 atoms in the conventional cell
Cell: a = 3.224 Å, b = 4.807 Å, c = 11.864 Å, α = 89.79 °, β = 87.36 °, γ = 85.63 °
Zn ×2; neighbours 5 O at 1.99–2.20 Å
Cr ×2; neighbours 5 O at 1.66–2.04 Å
Cr ×2; neighbours 5 O at 1.69–2.07 Å
O ×2; neighbours 2 Cr at 1.90–1.94 Å, 2 Zn at 2.09–2.13 Å
O ×2; neighbours 3 Cr at 1.81–2.04 Å
O ×2; neighbours 3 Cr at 1.82–2.07 Å
O ×2; neighbours 1 Cr at 1.69 Å, 2 Zn at 2.15–2.20 Å
O ×2; neighbours 1 Cr at 1.66 Å, 1 Zn at 1.99 Å
Volume 91.6 Å³ per formula unit, formation energy -1.773 eV/atom